# Crystal structure (calculated, from a machine-learned potential, ±3 kJ/mol per atom)

Li5Nb6O18
Space group P1 (No. 1), 58 atoms in the conventional cell
Cell: a = 7.508 Å, b = 8.861 Å, c = 11.007 Å, α = 105.72 °, β = 95.39 °, γ = 113.26 °
Li ×1 at 0.7044 0.9978 0.7877
Li ×1 at 0.3781 0.3375 0.1314
Li ×1 at 0.8716 0.3297 0.1217
Li ×1 at 0.2086 0.0049 0.2901
Li ×1 at 0.0442 0.6784 0.4636
Li ×1 at 0.5436 0.6713 0.4675
Li ×1 at 0.3691 0.3271 0.6322
Li ×1 at 0.8683 0.3324 0.6376
Li ×1 at 0.0332 0.6570 0.9640
Li ×1 at 0.5375 0.6619 0.9654
Nb ×1 at 0.9800 0.9988 0.0169
Nb ×1 at 0.6572 0.3400 0.3573
Nb ×1 at 0.9731 0.0131 0.4939
Nb ×1 at 0.4797 0.9988 0.5150
Nb ×1 at 0.6487 0.3292 0.8462
Nb ×1 at 0.1484 0.3233 0.8510
Nb ×1 at 0.4617 0.9884 0.9897
Nb ×1 at 0.3254 0.6769 0.1841
Nb ×1 at 0.8192 0.6643 0.1797
Nb ×1 at 0.1592 0.3465 0.3443
Nb ×1 at 0.3134 0.6527 0.6765
Nb ×1 at 0.8197 0.6671 0.6896
O ×1 at 0.6742 0.2099 0.4594
O ×1 at 0.6354 0.1289 0.6846
O ×1 at 0.3365 0.5362 0.7880
O ×1 at 0.3785 0.2589 0.8050
O ×1 at 0.6692 0.1992 0.9519
O ×1 at 0.2960 0.4580 0.0183
O ×1 at 0.0064 0.8695 0.1217
O ×1 at 0.2939 0.0904 0.0221
O ×1 at 0.0466 0.5812 0.1375
O ×1 at 0.0548 0.2175 0.1467
O ×1 at 0.6433 0.1536 0.1782
O ×1 at 0.3455 0.5417 0.2900
O ×1 at 0.9669 0.7976 0.3502
O ×1 at 0.3823 0.2549 0.3098
O ×1 at 0.9673 0.4265 0.3553
O ×1 at 0.7022 0.9111 0.4731
O ×1 at 0.0148 0.1260 0.3668
O ×1 at 0.7265 0.5593 0.4815
O ×1 at 0.3072 0.4635 0.5203
O ×1 at 0.9897 0.8521 0.6014
O ×1 at 0.2881 0.0813 0.5165
O ×1 at 0.0408 0.5802 0.6419
O ×1 at 0.6285 0.7514 0.6844
O ×1 at 0.0478 0.2061 0.6412
O ×1 at 0.6687 0.4501 0.7019
O ×1 at 0.3893 0.8771 0.8072
O ×1 at 0.9665 0.7930 0.8577
O ×1 at 0.9588 0.4129 0.8437
O ×1 at 0.7071 0.9169 0.9808
O ×1 at 0.9919 0.1155 0.8734
O ×1 at 0.7242 0.5450 0.9762
O ×1 at 0.3412 0.7919 0.0397
O ×1 at 0.6179 0.7328 0.1728
O ×1 at 0.6771 0.4465 0.2037
O ×1 at 0.3758 0.8813 0.3118
O ×1 at 0.3378 0.7851 0.5368
Volume 315.4 Å³ per formula unit, formation energy -7512 kJ/mol


# Crystal structures (±0.03 eV per atom)

### LiNbO3
Space group Pbcm (No. 57), 40 atoms in the conventional cell
Cell: a = 5.192 Å, b = 5.433 Å, c = 14.859 Å
Li ×4 at 0.7495 0.2250 0.2500; neighbours 4 O at 2.06–2.28 Å
Li ×4 at 0.7380 0.2500 0.5000; neighbours 3 O at 1.92–1.94 Å
Nb ×8 at 0.2410 0.2415 0.1252; neighbours 6 O at 1.86–2.13 Å
O ×8 at 0.5674 0.0350 0.6555; neighbours 2 Nb at 1.86–2.13 Å, 1 Li at 2.14 Å
O ×8 at 0.9305 0.0878 0.0951; neighbours 2 Nb at 1.87–2.13 Å, 1 Li at 1.94 Å
O ×4 at 0.1339 0.1792 0.7500; neighbours 2 Nb at 1.98 Å, 2 Li at 2.06–2.28 Å
O ×4 at 0.3686 0.2500 0.5000; neighbours 1 Li at 1.92 Å, 2 Nb at 1.97 Å
Volume 52.4 Å³ per formula unit, formation energy -13.78 eV per formula unit

### Li7NbO6
Space group R3 (No. 146), 42 atoms in the conventional cell
Cell: a = 5.503 Å, c = 14.502 Å
Li ×9 at 0.3832 0.9940 0.1150; neighbours 4 O at 1.85–2.00 Å
Li ×9 at 0.0160 0.7291 0.2177; neighbours 4 O at 1.93–1.98 Å
Li ×3 at 0.3333 0.6667 0.3195; neighbours 6 O at 2.06–2.37 Å
Nb ×3 at 0.0000 0.0000 0.0009; neighbours 6 O at 1.97–2.03 Å
O ×9 at 0.3887 0.0205 0.2518; neighbours 5 Li at 1.93–2.06 Å, 1 Nb at 2.03 Å
O ×9 at 0.9903 0.7056 0.0812; neighbours 5 Li at 1.85–2.37 Å, 1 Nb at 1.97 Å
Volume 126.8 Å³ per formula unit, formation energy -33.15 eV per formula unit
Same arrangement of atoms: Li7TaO6, Li7SbO6, Li7BiO6, Li7FeO6

### LiNb7O12
Space group P2_1/c (No. 14), 80 atoms in the conventional cell
Cell: a = 10.627 Å, b = 9.473 Å, c = 10.202 Å, β = 104.10 °
Li ×4 at 0.4152 0.0720 0.0285; neighbours 3 O at 1.86–1.92 Å
Nb ×4 at 0.0009 0.8877 0.1579; neighbours 6 O at 1.93–2.11 Å
Nb ×4 at 0.1415 0.8671 0.4617; neighbours 5 O at 1.96–2.16 Å, 2 Nb at 2.74–2.85 Å
Nb ×4 at 0.1605 0.3805 0.1171; neighbours 5 O at 2.03–2.15 Å, 4 Nb at 2.75–2.85 Å
Nb ×4 at 0.2777 0.1216 0.4021; neighbours 5 O at 2.00–2.14 Å, 2 Nb at 2.77–2.87 Å
Nb ×4 at 0.2844 0.6211 0.2480; neighbours 5 O at 2.01–2.17 Å, 3 Nb at 2.77–2.90 Å
Nb ×4 at 0.4273 0.3761 0.1936; neighbours 5 O at 1.99–2.11 Å, 3 Nb at 2.75–2.90 Å
Nb ×4 at 0.4066 0.6231 0.0369; neighbours 5 O at 2.02–2.18 Å, 4 Nb at 2.74–2.87 Å
O ×4 at 0.0099 0.2720 0.1795; neighbours 3 Nb at 2.01–2.13 Å
O ×2 at 0.0000 0.0000 0.0000; neighbours 2 Nb at 1.93 Å
O ×2 at 0.0000 0.5000 0.0000; neighbours 4 Nb at 2.07–2.15 Å
O ×4 at 0.1437 0.2489 0.4471; neighbours 3 Nb at 2.00–2.11 Å
O ×4 at 0.1371 0.9916 0.2833; neighbours 3 Nb at 1.95–2.16 Å
O ×4 at 0.1436 0.4922 0.2899; neighbours 3 Nb at 2.01–2.10 Å
O ×4 at 0.1307 0.7496 0.1265; neighbours 3 Nb at 1.98–2.17 Å
O ×4 at 0.2761 0.7497 0.4144; neighbours 3 Nb at 1.96–2.11 Å
O ×4 at 0.2928 0.2477 0.2324; neighbours 3 Nb at 1.99–2.14 Å
O ×4 at 0.4285 0.4985 0.3566; neighbours 2 Li at 1.91 Å, 2 Nb at 2.02 Å
O ×4 at 0.4295 0.9977 0.3647; neighbours 4 Nb at 2.10–2.16 Å
O ×4 at 0.4196 0.7462 0.2007; neighbours 3 Nb at 2.01–2.11 Å
O ×4 at 0.4328 0.2661 0.0156; neighbours 1 Li at 1.86 Å, 3 Nb at 2.06–2.18 Å
Volume 249.0 Å³ per formula unit, formation energy -50.95 eV per formula unit

### LiNbO2
Space group P6_3/mmc (No. 194), 8 atoms in the conventional cell
Cell: a = 2.890 Å, c = 10.394 Å
Li ×2 at 0.0000 0.0000 0.0000; neighbours 6 O at 2.10 Å
Nb ×2 at 0.3333 0.6667 0.7500; neighbours 6 O at 2.13 Å, 6 Nb at 2.89 Å
O ×4 at 0.3333 0.6667 0.1233; neighbours 3 Li at 2.10 Å, 3 Nb at 2.13 Å
Volume 37.6 Å³ per formula unit, formation energy -10.49 eV per formula unit